Relaxed crystal structure (computed, machine-learned potential, ±0.03 eV/atom)

### KTe2O9
Space group P2_1/c (No. 14), 48 atoms in the conventional cell
Cell: a = 4.903 Å, b = 8.801 Å, c = 17.308 Å, β = 106.08 °
K ×4 at 0.8256 0.1347 0.3002; neighbours 10 O at 2.77–3.50 Å
Te ×4 at 0.5411 0.8110 0.4090; neighbours 6 O at 1.85–2.16 Å
Te ×4 at 0.6567 0.9281 0.0778; neighbours 6 O at 1.84–2.00 Å
O ×4 at 0.7253 0.0611 0.9940; neighbours 2 Te at 1.94–1.96 Å
O ×4 at 0.4326 0.6147 0.3677; neighbours 2 Te at 1.89–2.00 Å, 1 K at 2.83 Å
O ×4 at 0.7189 0.7477 0.0155; neighbours 2 Te at 1.88–1.99 Å, 1 K at 3.49 Å
O ×4 at 0.6402 0.0132 0.4299; neighbours 1 Te at 1.85 Å, 1 K at 2.85 Å
O ×4 at 0.0295 0.9252 0.1419; neighbours 1 Te at 1.86 Å, 1 K at 2.77 Å
O ×4 at 0.1393 0.8391 0.4357; neighbours 1 O at 1.31 Å, 1 Te at 2.16 Å
O ×4 at 0.6194 0.8092 0.1618; neighbours 1 Te at 1.84 Å, 2 K at 2.89–3.03 Å
O ×4 at 0.3942 0.8988 0.3091; neighbours 1 Te at 1.85 Å, 3 K at 3.00–3.44 Å
O ×4 at 0.9390 0.7681 0.3817; neighbours 1 O at 1.31 Å, 1 Te at 2.16 Å, 1 K at 3.50 Å
Volume 179.4 Å³ per formula unit, formation energy -0.560 eV/atom